Relaxed crystal structure (calculated, machine-learned potential, ±0.03 eV/atom)

MgPm2Se4
Space group Fd-3m (No. 227), 56 atoms in the conventional cell, origin choice 2
Cell: a = 11.767 Å
Pm ×16 at 0.7500 0.5000 0.2500; neighbours 6 Se at 2.91 Å
Mg ×8 at 0.8750 0.3750 0.8750; neighbours 4 Se at 2.61 Å
Se ×32 at 0.7528 0.2528 0.2528; neighbours 1 Mg at 2.61 Å, 3 Pm at 2.91 Å
Volume 203.7 Å³ per formula unit, formation energy -1.962 eV/atom